## Crystal structure (computed, machine-learned potential, ±0.03 eV/atom)

### VBr2
Space group P-3m1 (No. 164), 3 atoms in the conventional cell
Cell: a = 3.778 Å, c = 6.135 Å
V ×1 at 0.0000 0.0000 0.0000; neighbours 6 Br at 2.63 Å
Br ×2 at 0.3333 0.6667 0.2399; neighbours 3 V at 2.63 Å
Volume 75.9 Å³ per formula unit, formation energy -1.190 eV/atom